## Relaxed crystal structures (computed, from a machine-learned potential, ±0.9 kcal/mol per atom)

### UBrO5
Space group P2_1/c (No. 14), 56 atoms in the conventional cell
Cell: a = 9.916 Å, b = 5.596 Å, c = 18.324 Å, β = 117.77 °
U ×4; neighbours 7 O at 1.81–2.73 Å
U ×4; neighbours 7 O at 1.81–2.74 Å
Br ×4; neighbours 2 O at 1.66 Å
Br ×4; neighbours 2 O at 1.65 Å
O ×4; neighbours 1 U at 1.81 Å
O ×4; neighbours 1 Br at 1.66 Å, 1 U at 2.63 Å
O ×4; neighbours 2 U at 2.09–2.15 Å
O ×4; neighbours 2 U at 1.85–2.53 Å
O ×4; neighbours 2 U at 1.86–2.55 Å
O ×4; neighbours 1 Br at 1.66 Å, 1 U at 2.62 Å
O ×4; neighbours 2 U at 2.08–2.12 Å
O ×4; neighbours 1 Br at 1.65 Å, 1 U at 2.74 Å
O ×4; neighbours 1 Br at 1.66 Å, 1 U at 2.73 Å
O ×4; neighbours 1 U at 1.81 Å
Volume 112.5 Å³ per formula unit, formation energy -247 kcal/mol

### UBr4O9
Space group P-1 (No. 2), 28 atoms in the conventional cell
Cell: a = 6.069 Å, b = 6.918 Å, c = 14.524 Å, α = 98.47 °, β = 94.45 °, γ = 113.35 °
U ×2; neighbours 6 O at 1.78–2.55 Å
Br ×2; neighbours 1 O at 1.81 Å
Br ×2; neighbours 1 O at 1.72 Å
Br ×2; neighbours 1 O at 1.80 Å
Br ×2; neighbours 2 O at 1.65 Å
O ×2; neighbours 1 Br at 1.66 Å, 1 U at 2.47 Å
O ×2; neighbours 1 U at 1.79 Å
O ×2; neighbours 1 Br at 1.80 Å, 1 U at 2.19 Å
O ×2; neighbours 1 Br at 1.81 Å, 1 U at 2.24 Å
O ×2; neighbours 1 Br at 1.65 Å, 1 U at 2.55 Å
O ×2; neighbours 1 Br at 1.72 Å
O ×2; neighbours 1 O at 1.20 Å
O ×2; neighbours 1 U at 1.78 Å
O ×2; neighbours 1 O at 1.20 Å
Volume 273.7 Å³ per formula unit, formation energy -218 kcal/mol

### UBrO2
Space group Cmcm (No. 63), 16 atoms in the conventional cell
Cell: a = 4.114 Å, b = 20.075 Å, c = 3.978 Å
U ×4; neighbours 5 O at 2.06–2.29 Å, 2 Br at 2.93 Å
Br ×4; neighbours 2 U at 2.93 Å
O ×4; neighbours 2 U at 2.06 Å
O ×4; neighbours 3 U at 2.16–2.29 Å
Volume 82.1 Å³ per formula unit, formation energy -269 kcal/mol

* * *

## Crystal structures of Rb2UBr4O4 (±1.7 kcal/mol)

1) P-1, 314.3 Å³ per formula unit, relative energy 0.0 kcal/mol; a = 6.738 Å, b = 6.814 Å, c = 8.177 Å, α = 66.0 °, β = 76.6 °, γ = 66.9 °
   Rb (0.733, 0.739, 0.279): 4 O at 3.01–3.32 Å, 6 Br at 3.44–3.65 Å
   U (0.000, 0.000, 0.500): 2 O at 1.79 Å, 4 Br at 2.80–2.82 Å
   Br (0.613, 0.259, 0.332): 1 U at 2.80 Å, 3 Rb at 3.48–3.50 Å
   Br (0.793, 0.085, 0.818): 1 U at 2.82 Å, 3 Rb at 3.44–3.65 Å
   O (0.062, 0.255, 0.434): 1 U at 1.79 Å, 2 Rb at 3.01–3.09 Å
   O (0.070, 0.503, 0.032): 1 O at 1.21 Å, 2 Rb at 3.08–3.32 Å

2) P-1, 315.3 Å³ per formula unit, relative energy 0.0 kcal/mol; a = 6.751 Å, b = 6.821 Å, c = 8.183 Å, α = 66.0 °, β = 76.5 °, γ = 66.8 °
   Rb (0.733, 0.739, 0.279): 4 O at 3.02–3.32 Å, 6 Br at 3.44–3.66 Å
   U (0.000, 0.000, 0.500): 2 O at 1.78 Å, 4 Br at 2.80–2.82 Å
   Br (0.614, 0.258, 0.332): 1 U at 2.80 Å, 3 Rb at 3.48–3.51 Å
   Br (0.793, 0.084, 0.818): 1 U at 2.82 Å, 3 Rb at 3.44–3.66 Å
   O (0.061, 0.255, 0.434): 1 U at 1.78 Å, 2 Rb at 3.02–3.09 Å
   O (0.072, 0.503, 0.032): 1 O at 1.22 Å, 2 Rb at 3.09–3.32 Å